Crystal structures (calculated, ±1.2 kcal/mol per atom)

AgErSe2
Space group P4/mmm (No. 123), 4 atoms in the conventional cell
Cell: a = 4.057 Å, c = 5.571 Å
Er ×1 at 0.0000 0.0000 0.0000; neighbours 6 Se at 2.79–2.87 Å
Ag ×1 at 0.5000 0.5000 0.5000; neighbours 6 Se at 2.79–2.87 Å
Se ×1 at 0.5000 0.5000 0.0000; neighbours 2 Ag at 2.79 Å, 4 Er at 2.87 Å
Se ×1 at 0.0000 0.0000 0.5000; neighbours 2 Er at 2.79 Å, 4 Ag at 2.87 Å
Volume 91.7 Å³ per formula unit, formation energy -122 kcal/mol
Same arrangement of atoms: TlBiSe2, NaLiCl2, LiInSe2, CeUN2

ErAgSi
Space group P-62m (No. 189), 9 atoms in the conventional cell
Cell: a = 6.944 Å, c = 4.132 Å
Er ×3 at 0.4179 0.0000 0.5000; neighbours 5 Si at 2.90–2.93 Å, 6 Ag at 3.10–3.27 Å, 6 Er at 3.61–4.13 Å
Si ×2 at 0.3333 0.6667 0.0000; neighbours 3 Ag at 2.65 Å, 6 Er at 2.93 Å
Si ×1 at 0.0000 0.0000 0.5000; neighbours 6 Ag at 2.70 Å, 3 Er at 2.90 Å
Ag ×3 at 0.7502 0.0000 0.0000; neighbours 4 Si at 2.65–2.70 Å, 2 Ag at 3.00 Å, 6 Er at 3.10–3.27 Å
Volume 57.5 Å³ per formula unit, formation energy -43 kcal/mol
Same arrangement of atoms: TbCuAl, ErMnGa, ScMnSi, DyAgGe

ErAgSn
Space group P-62m (No. 189), 9 atoms in the conventional cell
Cell: a = 7.282 Å, c = 4.401 Å
Er ×3 at 0.0000 0.5735 0.5000; neighbours 5 Sn at 3.09–3.11 Å, 6 Ag at 3.24–3.48 Å, 6 Er at 3.76–4.40 Å
Ag ×3 at 0.0000 0.2463 0.0000; neighbours 4 Sn at 2.80–2.84 Å, 2 Ag at 3.11 Å, 6 Er at 3.24–3.48 Å
Sn ×1 at 0.0000 0.0000 0.5000; neighbours 6 Ag at 2.84 Å, 3 Er at 3.11 Å
Sn ×2 at 0.6667 0.3333 0.0000; neighbours 3 Ag at 2.80 Å, 6 Er at 3.09 Å
Volume 67.4 Å³ per formula unit, formation energy -46 kcal/mol
Same arrangement of atoms: ScRhGe, HoCuAl, ScMnSi, TbCuAl

ErAgTe2
Space group P3m1 (No. 156), 4 atoms in the conventional cell
Cell: a = 4.404 Å, c = 7.285 Å
Er ×1 at 0.0000 0.0000 0.9850; neighbours 6 Te at 3.00–3.09 Å, 3 Ag at 3.91 Å, 6 Er at 4.40 Å
Ag ×1 at 0.3333 0.6667 0.3922; neighbours 4 Te at 2.72–2.81 Å, 3 Er at 3.91 Å
Te ×1 at 0.3333 0.6667 0.7657; neighbours 1 Ag at 2.72 Å, 3 Er at 3.00 Å
Te ×1 at 0.6667 0.3333 0.2271; neighbours 3 Ag at 2.81 Å, 3 Er at 3.09 Å
Volume 122.4 Å³ per formula unit, formation energy -98 kcal/mol
Same arrangement of atoms: YCuTe2, YAgTe2, DyAgTe2, DyCuTe2

Er7Ag2Te2
Space group Imm2 (No. 44), 22 atoms in the conventional cell
Cell: a = 4.025 Å, b = 15.391 Å, c = 9.488 Å
Er ×4 at 0.0000 0.6404 0.7438; neighbours 3 Ag at 2.98–3.65 Å, 2 Te at 3.08 Å, 11 Er at 3.57–4.32 Å
Er ×2 at 0.5000 0.5000 0.4940; neighbours 3 Te at 3.19–3.23 Å, 12 Er at 3.64–4.33 Å, 2 Ag at 3.71 Å
Er ×4 at 0.0000 0.8758 0.5847; neighbours 2 Ag at 2.94 Å, 3 Te at 3.05–3.11 Å, 10 Er at 3.52–4.33 Å
Er ×4 at 0.0000 0.6829 0.3734; neighbours 3 Ag at 2.88–3.12 Å, 1 Te at 3.12 Å, 10 Er at 3.52–4.02 Å
Ag ×4 at 0.5000 0.2636 0.5722; neighbours 9 Er at 2.88–3.71 Å
Te ×2 at 0.0000 0.5000 0.2324; neighbours 8 Er at 3.11–3.19 Å
Te ×2 at 0.5000 0.5000 0.8342; neighbours 7 Er at 3.05–3.23 Å
Volume 293.9 Å³ per formula unit, formation energy -165 kcal/mol

ErTmAg2
Space group Fm-3m (No. 225), 16 atoms in the conventional cell
Cell: a = 7.117 Å
Er ×4 at 0.5000 0.0000 0.0000; neighbours 8 Ag at 3.08 Å, 6 Tm at 3.56 Å
Tm ×4 at 0.5000 0.0000 0.5000; neighbours 8 Ag at 3.08 Å, 6 Er at 3.56 Å
Ag ×8 at 0.2500 0.7500 0.2500; neighbours 4 Tm at 3.08 Å, 4 Er at 3.08 Å, 6 Ag at 3.56 Å
Volume 90.1 Å³ per formula unit, formation energy -28 kcal/mol
Same arrangement of atoms: LiAg2Pb, NaPd2Hg, MnPd2As, TiCu2Au

EuAg5
Space group P6/mmm (No. 191), 6 atoms in the conventional cell
Cell: a = 5.616 Å, c = 4.597 Å
Eu ×1 at 0.0000 0.0000 0.0000; neighbours 18 Ag at 3.24–3.63 Å, 2 Eu at 4.60 Å
Ag ×2 at 0.3333 0.6667 0.0000; neighbours 9 Ag at 2.81–3.24 Å, 3 Eu at 3.24 Å
Ag ×3 at 0.5000 0.0000 0.5000; neighbours 8 Ag at 2.81 Å, 4 Eu at 3.63 Å
Volume 125.6 Å³ per formula unit, formation energy -21 kcal/mol
Same arrangement of atoms: BaPt5, NpNi5, HoCo5, YRh5

EuAg3
Space group P6_3/mmc (No. 194), 8 atoms in the conventional cell
Cell: a = 6.648 Å, c = 4.766 Å
Eu ×2 at 0.6667 0.3333 0.2500; neighbours 12 Ag at 3.24–3.33 Å, 8 Eu at 4.52–4.77 Å
Ag ×6 at 0.2860 0.1430 0.7500; neighbours 6 Ag at 2.85–2.90 Å, 4 Eu at 3.24–3.33 Å
Volume 91.2 Å³ per formula unit, formation energy -11 kcal/mol
Same arrangement of atoms: HoAl3, LaHg3, SmAl3